# Polymorphs of LuH9C5N2O8 (computed, ±16 kJ/mol)

a) C222_1, 247.9 Å³ per formula unit, relative energy 0.0 kJ/mol
   Lu: 8 O at 2.24–2.36 Å
   H: 0 to 1 C at 1.09 Å, 0 to 1 N at 1.02 Å
   C: 1 H at 1.09 Å, 0 to 2 O at 1.25 Å, 0 to 2 N at 1.31 Å
   N: 2 H at 1.02 Å, 1 C at 1.31 Å
   O: 1 C at 1.25 Å, 1 Lu at 2.24–2.36 Å

b) C2, 235.9 Å³ per formula unit, relative energy 14.8 kJ/mol
   Lu: 8 O at 2.25–2.37 Å
   H: 0 to 1 N at 1.01 Å, 0 to 1 C at 1.09 Å
   C: 1 H at 1.09 Å, 1 to 2 O at 1.24–1.26 Å, 0 to 1 N at 1.31 Å
   N: 2 H at 1.01 Å, 1 C at 1.31 Å
   O: 1 C at 1.24–1.26 Å, 1 Lu at 2.25–2.37 Å

# Polymorphs of LuI3O10 (±2 kcal/mol)

a) C2/c, 222.0 Å³ per formula unit, relative energy 0.0 kcal/mol; a = 27.383 Å, b = 5.603 Å, c = 11.763 Å, β = 100.3 °
   Lu: 7 O at 2.20–2.51 Å
   I: 3 O at 1.80–1.83 Å
   O: 0 to 1 I at 1.80–1.83 Å, 0 to 1 Lu at 2.20–2.51 Å

b) P2_1, 252.2 Å³ per formula unit, relative energy 44.6 kcal/mol; a = 8.901 Å, b = 11.063 Å, c = 10.288 Å, β = 95.3 °
   Lu: 6 to 7 O at 2.11–2.51 Å
   I: 1 to 3 O at 1.80–2.25 Å, 0 to 2 I at 3.29–3.32 Å
   O: 0 to 1 O at 1.21–1.27 Å, 0 to 2 I at 1.80–2.25 Å, 0 to 1 Lu at 2.11–2.51 Å

# Polymorphs of LuNi2Ga (±7 meV/atom)

a) P-3m1, 60.1 Å³ per formula unit, relative energy 145 meV/atom; a = 5.091 Å, c = 16.067 Å
   Lu: 3 to 12 Ni at 2.88–3.18 Å, 0 to 9 Ga at 3.00–3.26 Å, 2 to 4 Lu at 3.13–3.62 Å
   Ga: 3 Ni at 2.46–2.59 Å, 4 Ga at 2.54 Å, 5 Lu at 3.00–3.26 Å
   Ni: 0 to 7 Ni at 2.43–2.94 Å, 0 to 6 Ga at 2.46–2.59 Å, 3 to 6 Lu at 2.88–3.18 Å
b) Fm-3m, 58.5 Å³ per formula unit, relative energy 100 meV/atom; a = 6.162 Å
   Lu: 8 Ni at 2.67 Å, 6 Ga at 3.08 Å, 12 Lu at 4.36 Å
   Ga: 8 Ni at 2.67 Å, 6 Lu at 3.08 Å
   Ni: 4 Lu at 2.67 Å, 4 Ga at 2.67 Å, 6 Ni at 3.08 Å
c) P6_3/mmc, 59.4 Å³ per formula unit, relative energy 0 meV/atom; a = 5.130 Å, c = 15.638 Å
   Lu: 9 to 12 Ni at 2.88–3.22 Å, 3 to 6 Ga at 2.96–3.03 Å, 2 to 4 Lu at 3.24–3.26 Å
   Ga: 6 Ni at 2.44–2.47 Å, 3 to 6 Lu at 2.96–3.03 Å, 0 to 3 Ga at 2.96 Å
   Ni: 3 Ga at 2.44–2.47 Å, 4 Ni at 2.53–2.60 Å, 5 Lu at 2.88–3.22 Å

# Polymorphs of LuNiGe

1) Pnma, 49.9 Å³ per formula unit, relative energy 0 meV/atom; a = 6.697 Å, b = 4.158 Å, c = 7.164 Å
   Lu: 6 Ni at 2.86–3.10 Å, 6 Ge at 2.89–3.05 Å, 6 Lu at 3.41–4.16 Å
   Ni: 4 Ge at 2.41–2.62 Å, 6 Lu at 2.86–3.10 Å
   Ge: 4 Ni at 2.41–2.62 Å, 6 Lu at 2.89–3.05 Å
2) Cmcm, 50.8 Å³ per formula unit, relative energy 110 meV/atom; a = 4.096 Å, b = 21.839 Å, c = 9.096 Å
   Lu: 5 to 8 Ge at 2.84–3.27 Å, 5 to 6 Ni at 2.79–3.39 Å, 5 to 7 Lu at 3.47–4.10 Å
   Ni: 0 to 4 Ge at 2.34–2.51 Å, 0 to 2 Ni at 2.35 Å, 5 to 6 Lu at 2.79–3.39 Å
   Ge: 2 to 3 Ni at 2.34–2.51 Å, 6 Lu at 2.84–3.27 Å, 0 to 1 Ge at 2.66 Å